Reactions of solids, 0 K (calculated)

SiF4 + 3 CsF -> Cs3SiF7   -59 ± 1.8 kcal/mol
SiO2 + 2 NiO -> Ni2SiO4   -5 ± 3 kcal/mol
3 Ag2O + Na2O -> 2 NaAg3O2   -30 ± 5 kcal/mol
CdO + Bi2O3 -> CdBi2O4   -1 ± 3 kcal/mol
2 Sb2S3 + K2S -> K2Sb4S7   -37 ± 7 kcal/mol
HfS2 + CaS -> CaHfS3   3 ± 3 kcal/mol
Re2O7 + CoO -> CoRe2O8   -29 ± 4 kcal/mol
2 ZrF4 + PrF3 -> PrZr2F11   5 ± 2 kcal/mol


3 CaO + 2 Tl2O3 -> Tl4Ca3O9
Formation energies (eV): CaO −6.584; Tl2O3 −4.239; Tl4Ca3O9 −28.631.
ΔE = 1×(−28.631) − 3×(−6.584) − 2×(−4.239) ≈ −0.40 ± 0.3 eV

LiBr + 3 CsBr -> Cs3LiBr4
Formation energies (eV): LiBr −3.573; CsBr −4.146; Cs3LiBr4 −15.622.
ΔE = 1×(−15.622) − 1×(−3.573) − 3×(−4.146) ≈ 0.39 ± 0.06 eV

3 NiO + CuO -> CuNi3O4
Formation energies (eV): NiO −2.459; CuO −1.609; CuNi3O4 −8.924.
ΔE = 1×(−8.924) − 3×(−2.459) − 1×(−1.609) ≈ 0.06 ± 0.13 eV

5 Cs2O + Y2O3 -> 2 Cs5YO4
Formation energies (eV): Cs2O −3.516; Y2O3 −19.940; Cs5YO4 −19.015.
ΔE = 2×(−19.015) − 5×(−3.516) − 1×(−19.940) ≈ −0.51 ± 0.3 eV

P2O5 + CeO2 -> CeP2O7
Formation energies (eV): P2O5 −15.77; CeO2 −11.44; CeP2O7 −28.83.
ΔE = 1×(−28.83) − 1×(−15.77) − 1×(−11.44) = −1.62 ± 0.17 eV

Sb2O3 + 2 K2O -> K4Sb2O5
Formation energies (eV): Sb2O3 −7.41; K2O −3.63; K4Sb2O5 −19.11.
ΔE = 1×(−19.11) − 1×(−7.41) − 2×(−3.63) = −4.44 ± 0.18 eV


V2O5 + 3 NiO = Ni3V2O8   -116 ± 20 kJ/mol
2 PdF2 + RbF = RbPd2F5   -79 ± 6 kJ/mol
SnSe2 + Ag2Se = Ag2SnSe3   4 ± 17 kJ/mol
TiF4 + 3 RbF = Rb3TiF7   -206 ± 8 kJ/mol
3 CsBr + FeBr2 = Cs3FeBr5   -31 ± 6 kJ/mol
MnS + 4 ZnS = Zn4MnS5   8 ± 20 kJ/mol
MnS + Cs2S = Cs2MnS2   -81 ± 11 kJ/mol
4 B2O3 + SrO = SrB8O13   -223 ± 40 kJ/mol


Au2O3 + 2 Sm2O3 = Sm4Au2O9
Formation energies (kcal/mol): Au2O3 -7.4; Sm2O3 -434.5; Sm4Au2O9 -918.5.
ΔE = 1×(-918.5) − 1×(-7.4) − 2×(-434.5) ≈ -42 ± 6 kcal/mol

3 Li2O + CoO = Li6CoO4
Formation energies (kcal/mol): Li2O -143.6; CoO -55.6; Li6CoO4 -490.1.
ΔE = 1×(-490.1) − 3×(-143.6) − 1×(-55.6) ≈ -4 ± 4 kcal/mol

ZrO2 + 3 CeO2 = Ce3ZrO8
Formation energies (kcal/mol): ZrO2 -262.86; CeO2 -263.72; Ce3ZrO8 -1044.48.
ΔE = 1×(-1044.48) − 1×(-262.86) − 3×(-263.72) ≈ 10 ± 5 kcal/mol

Ta2O5 + B2O3 = 2 TaBO4
Formation energies (kcal/mol): Ta2O5 -495.3; B2O3 -309.5; TaBO4 -412.9.
ΔE = 2×(-412.9) − 1×(-495.3) − 1×(-309.5) ≈ -21 ± 5 kcal/mol


BaS + 2 Ga2S3 = BaGa4S7   −98 ± 30 kJ/mol
HfS2 + SnS = HfSnS3   −7 ± 11 kJ/mol
2 CuO + Dy2O3 = Cu2Dy2O5   −8 ± 14 kJ/mol
5 MnO + 7 MgO = Mg7Mn5O12   39 ± 40 kJ/mol
KI + HgI2 = KHgI3   0 ± 4 kJ/mol
UO3 + 3 TeO2 = UTe3O9   −64 ± 40 kJ/mol
Ta2O5 + 3 Dy2O3 = 2 Dy3TaO7   −225 ± 40 kJ/mol
FeI2 + TlI = TlFeI3   −5 ± 4 kJ/mol
WO3 + 3 La2O3 = La6WO12   −200 ± 30 kJ/mol
5 B2O3 + Rb2O = 2 RbB5O8   −550 ± 40 kJ/mol


Al2O3 + 2 La2O3 ⟶ La4Al2O9   -94 ± 20 kJ/mol
7 Ta2O5 + Lu2O3 ⟶ 2 LuTa7O19   -112 ± 60 kJ/mol
3 Al2O3 + Y2O3 ⟶ 2 YAl3O6   17 ± 30 kJ/mol
2 RbBr + PrBr3 ⟶ Rb2PrBr5   -40 ± 6 kJ/mol
2 BaCl2 + LaCl3 ⟶ Ba2LaCl7   12 ± 7 kJ/mol
BaO + CeO2 ⟶ BaCeO3   -36 ± 8 kJ/mol